Relaxed crystal structures (calculated, from a machine-learned potential, ±0.03 eV per atom)

### Sr2NdMn2O7
Space group I4mm (No. 107), 24 atoms in the conventional cell
Cell: a = 3.824 Å, c = 19.871 Å
Sr ×2; neighbours 12 O at 2.66–2.86 Å
Sr ×2; neighbours 9 O at 2.42–2.74 Å
Nd ×2; neighbours 9 O at 2.26–2.72 Å
Mn ×2; neighbours 6 O at 1.87–1.98 Å
Mn ×2; neighbours 6 O at 1.91–2.09 Å
O ×2; neighbours 1 Mn at 1.98 Å, 1 Sr at 2.42 Å, 4 Nd at 2.72 Å
O ×2; neighbours 1 Mn at 2.09 Å, 1 Nd at 2.26 Å, 4 Sr at 2.74 Å
O ×4; neighbours 2 Mn at 1.92 Å, 2 Nd at 2.48 Å, 2 Sr at 2.86 Å
O ×4; neighbours 2 Mn at 1.91 Å, 4 Sr at 2.55–2.66 Å
O ×2; neighbours 2 Mn at 1.87–1.99 Å, 4 Sr at 2.71 Å
Volume 145.3 Å³ per formula unit, formation energy -34.24 eV per formula unit

### SrNdMnO4
Space group I4mm (No. 107), 14 atoms in the conventional cell
Cell: a = 3.760 Å, c = 12.771 Å
Sr ×2; neighbours 9 O at 2.39–2.70 Å
Nd ×2; neighbours 9 O at 2.26–2.68 Å
Mn ×2; neighbours 6 O at 1.88–2.26 Å
O ×2; neighbours 1 Mn at 2.18 Å, 1 Sr at 2.39 Å, 4 Nd at 2.68 Å
O ×2; neighbours 1 Mn at 2.26 Å, 1 Nd at 2.26 Å, 4 Sr at 2.70 Å
O ×4; neighbours 2 Mn at 1.88 Å, 2 Nd at 2.56 Å, 2 Sr at 2.70 Å
Volume 90.3 Å³ per formula unit, formation energy -21.17 eV per formula unit

### Sr4NdMn5O15
Space group C2/m (No. 12), 50 atoms in the conventional cell
Cell: a = 16.116 Å, b = 5.374 Å, c = 6.577 Å, β = 105.77 °
Sr ×4; neighbours 12 O at 2.67–2.74 Å
Sr ×4; neighbours 12 O at 2.65–2.77 Å
Nd ×2; neighbours 12 O at 2.60–2.69 Å
Mn ×2; neighbours 6 O at 1.89 Å
Mn ×4; neighbours 6 O at 1.89–1.91 Å
Mn ×4; neighbours 6 O at 1.89–1.91 Å
O ×8; neighbours 2 Mn at 1.90 Å, 1 Nd at 2.62 Å, 3 Sr at 2.68–2.74 Å
O ×8; neighbours 2 Mn at 1.89–1.91 Å, 1 Nd at 2.60 Å, 3 Sr at 2.67–2.77 Å
O ×4; neighbours 2 Mn at 1.89 Å, 4 Sr at 2.68 Å
O ×4; neighbours 2 Mn at 1.89 Å, 4 Sr at 2.65–2.71 Å
O ×4; neighbours 2 Mn at 1.89–1.91 Å, 1 Nd at 2.65 Å, 3 Sr at 2.69–2.72 Å
O ×2; neighbours 2 Mn at 1.90 Å, 2 Nd at 2.69 Å, 2 Sr at 2.70 Å
Volume 274.1 Å³ per formula unit, formation energy -66.05 eV per formula unit

### Sr2NdMnO6
Space group Fm-3m (No. 225), 40 atoms in the conventional cell
Cell: a = 8.092 Å
Sr ×8; neighbours 12 O at 2.86 Å
Nd ×4; neighbours 6 O at 2.16 Å
Mn ×4; neighbours 6 O at 1.89 Å
O ×24; neighbours 1 Mn at 1.89 Å, 1 Nd at 2.16 Å, 4 Sr at 2.86 Å
Volume 132.4 Å³ per formula unit, formation energy -27.79 eV per formula unit

### SrNdMn2O6
Space group I-42m (No. 121), 20 atoms in the conventional cell
Cell: a = 5.343 Å, c = 7.792 Å
Sr ×2; neighbours 12 O at 2.55–2.91 Å
Nd ×2; neighbours 12 O at 2.42–3.02 Å
Mn ×4; neighbours 6 O at 1.92–1.95 Å
O ×4; neighbours 2 Mn at 1.95 Å, 2 Nd at 2.67 Å, 2 Sr at 2.67 Å
O ×8; neighbours 2 Mn at 1.92 Å, 2 Nd at 2.42–3.02 Å, 2 Sr at 2.55–2.91 Å
Volume 111.2 Å³ per formula unit, formation energy -27.83 eV per formula unit

### Nd6MnS10
Space group P1 (No. 1), 68 atoms in the conventional cell
Cell: a = 7.308 Å, b = 7.331 Å, c = 29.863 Å, α = 94.63 °, β = 94.85 °, γ = 108.60 °
Nd: neighbours 8 S at 2.73–3.49 Å
Mn: neighbours 6 S at 2.54–3.07 Å
S: neighbours 4 to 6 Nd at 2.73–3.49 Å, 0 to 2 Mn at 2.54–3.07 Å
Volume 375.3 Å³ per formula unit, formation energy -37.88 eV per formula unit

### Nd2Mn3Sb4S12
Space group C2/m (No. 12), 42 atoms in the conventional cell
Cell: a = 19.903 Å, b = 3.852 Å, c = 14.813 Å, β = 126.71 °
Nd ×4; neighbours 8 S at 2.85–2.97 Å
Mn ×4; neighbours 6 S at 2.46–2.78 Å
Mn ×2; neighbours 6 S at 2.42–2.68 Å
Sb ×4; neighbours 5 S at 2.47–2.89 Å
Sb ×4; neighbours 5 S at 2.51–2.85 Å
S ×4; neighbours 2 Mn at 2.42–2.50 Å, 2 Sb at 2.63 Å
S ×4; neighbours 1 Sb at 2.51 Å, 2 Mn at 2.68 Å, 2 Nd at 2.95 Å
S ×4; neighbours 3 Nd at 2.85–2.93 Å, 2 Sb at 2.85 Å
S ×4; neighbours 2 Sb at 2.59 Å, 1 Nd at 2.92 Å
S ×4; neighbours 1 Sb at 2.47 Å, 2 Mn at 2.78 Å, 2 Nd at 2.97 Å
S ×4; neighbours 3 Mn at 2.46–2.57 Å, 2 Sb at 2.89 Å
Volume 455.2 Å³ per formula unit, formation energy -22.16 eV per formula unit

### Nd6MnSi2S14
Space group P3 (No. 143), 23 atoms in the conventional cell
Cell: a = 10.088 Å, c = 5.631 Å
Nd ×3; neighbours 8 S at 2.80–3.07 Å
Nd ×3; neighbours 8 S at 2.82–3.01 Å
Mn ×1; neighbours 6 S at 2.59 Å
Si ×1; neighbours 4 S at 2.08–2.13 Å
Si ×1; neighbours 4 S at 2.09–2.13 Å
S ×1; neighbours 1 Si at 2.08 Å, 3 Nd at 3.01 Å
S ×1; neighbours 1 Si at 2.09 Å, 3 Nd at 3.01 Å
S ×3; neighbours 1 Mn at 2.59 Å, 4 Nd at 2.82–3.07 Å
S ×3; neighbours 1 Mn at 2.60 Å, 4 Nd at 2.80–3.01 Å
S ×3; neighbours 1 Si at 2.13 Å, 3 Nd at 2.84–2.97 Å
S ×3; neighbours 1 Si at 2.13 Å, 3 Nd at 2.85–2.99 Å
Volume 496.4 Å³ per formula unit, formation energy -44.76 eV per formula unit